## Polymorphs of Ir3Pb (computed, ±7 meV/atom)

a) Pm-3m, 63.2 Å³ per formula unit, energy above the lowest 0 meV/atom; a = 3.983 Å
   Ir (0.500, 0.000, 0.000): 4 Pb at 2.82 Å, 8 Ir at 2.82 Å
   Pb (0.500, 0.500, 0.500): 12 Ir at 2.82 Å
b) I4/mmm, 63.1 Å³ per formula unit, energy above the lowest 23 meV/atom; a = 4.039 Å, c = 7.736 Å
   Ir (0.000, 0.500, 0.250): 8 Ir at 2.80–2.86 Å, 4 Pb at 2.80 Å
   Ir (0.500, 0.500, 0.000): 8 Ir at 2.80 Å, 4 Pb at 2.86 Å
   Pb (0.000, 0.000, 0.000): 12 Ir at 2.80–2.86 Å

---

## Crystal structures (±1.2 kcal/mol per atom)

### Ba14Pd3Ir8O33
Space group P1 (No. 1), 174 atoms in the conventional cell
Cell: a = 10.111 Å, b = 10.133 Å, c = 29.770 Å, α = 89.95 °, β = 89.96 °, γ = 60.11 °
Ba: neighbours 8 to 11 O at 2.54–3.61 Å
Ir: neighbours 6 O at 1.89–2.14 Å, 1 to 2 Ir at 2.48–2.61 Å
Pd: neighbours 4 O at 2.03–2.07 Å
O: neighbours 1 to 2 Ir at 1.89–2.14 Å, 0 to 1 Pd at 2.03–2.07 Å, 4 Ba at 2.54–3.61 Å
Volume 881.4 Å³ per formula unit, formation energy -2662 kcal/mol

### MoPb
Space group P-1 (No. 2), 4 atoms in the conventional cell
Cell: a = 3.236 Å, b = 5.277 Å, c = 5.394 Å, α = 110.44 °, β = 107.25 °, γ = 90.50 °
Mo ×2 at 0.1590 0.3524 0.3223; neighbours 4 Mo at 2.50–3.24 Å, 7 Pb at 2.85–3.17 Å
Pb ×2 at 0.6033 0.8163 0.2115; neighbours 7 Mo at 2.85–3.17 Å, 6 Pb at 3.24–3.41 Å
Volume 40.9 Å³ per formula unit, formation energy 26 kcal/mol

### Mg3Ti4
Space group P6_3/m (No. 176), 14 atoms in the conventional cell
Cell: a = 7.981 Å, c = 4.829 Å
Mg ×6 at 0.3801 0.9103 0.7500; neighbours 8 Ti at 2.94–3.06 Å, 4 Mg at 2.97–3.10 Å
Ti ×6 at 0.1887 0.9631 0.2500; neighbours 7 Ti at 2.90–3.11 Å, 5 Mg at 2.94–3.06 Å
Ti ×2 at 0.3333 0.6667 0.2500; neighbours 9 Mg at 2.98–3.00 Å, 3 Ti at 3.11 Å
Volume 133.2 Å³ per formula unit, formation energy 33 kcal/mol

### Cr2Al
Space group Fmmm (No. 69), 12 atoms in the conventional cell
Cell: a = 2.961 Å, b = 4.246 Å, c = 12.257 Å
Al ×4 at 0.5000 0.0000 0.5000; neighbours 8 Cr at 2.57–2.99 Å, 6 Al at 2.59–2.96 Å
Cr ×8 at 0.0000 0.0000 0.3287; neighbours 10 Cr at 2.43–2.96 Å, 4 Al at 2.57–2.99 Å
Volume 38.5 Å³ per formula unit, formation energy 1 kcal/mol